## Relaxed crystal structures (computed, from a machine-learned potential, ±5 kJ/mol per atom)

Ca3Cd
Space group Pm-3m (No. 221), 4 atoms in the conventional cell
Cell: a = 5.142 Å
Ca ×3 at 0.0000 0.5000 0.5000
Cd ×1 at 0.0000 0.0000 0.0000
Volume 136.0 Å³ per formula unit, formation energy -24 kJ/mol
Same arrangement of atoms: BaSm3, Co3Se, AuTl3, Mg3Mn

---

Rb3Cd
Space group Fm-3m (No. 225), 16 atoms in the conventional cell
Cell: a = 9.744 Å
Rb ×8 at 0.2500 0.7500 0.7500
Rb ×4 at 0.0000 0.0000 0.5000
Cd ×4 at 0.5000 0.5000 0.0000
Volume 231.3 Å³ per formula unit, formation energy 41 kJ/mol
Same arrangement of atoms: Rb3Mn, Ca3In, Na3Al, K3Sc

---

Y2HgPb
Space group P4/mmm (No. 123), 4 atoms in the conventional cell
Cell: a = 5.045 Å, c = 4.025 Å
Y ×2 at 0.0000 0.5000 0.5000
Hg ×1 at 0.5000 0.5000 0.0000
Pb ×1 at 0.0000 0.0000 0.0000
Volume 102.4 Å³ per formula unit, formation energy -251 kJ/mol

---

## Relaxed crystal structures (±0.7 kcal/mol per atom)

Na3VS4
Space group P-42_1c (No. 114), 64 atoms in the conventional cell
Cell: a = 13.381 Å, c = 7.888 Å
Na ×4 at 0.5000 0.0000 0.5757; neighbours 6 S at 2.84–3.18 Å
Na ×4 at 0.0000 0.0000 0.7129; neighbours 6 S at 2.81–3.06 Å
Na ×8 at 0.2555 0.9547 0.8538; neighbours 6 S at 2.80–2.88 Å
Na ×8 at 0.2529 0.6999 0.9340; neighbours 7 S at 2.96–3.24 Å
V ×8 at 0.5107 0.7613 0.7796; neighbours 4 S at 2.13–2.17 Å
S ×8 at 0.1090 0.6126 0.6807; neighbours 1 V at 2.16 Å, 5 Na at 2.80–3.01 Å
S ×8 at 0.6608 0.4205 0.3987; neighbours 1 V at 2.15 Å, 4 Na at 2.81–2.99 Å
S ×8 at 0.1853 0.9900 0.5145; neighbours 1 V at 2.13 Å, 5 Na at 2.88–3.24 Å
S ×8 at 0.3691 0.8104 0.6761; neighbours 1 V at 2.17 Å, 5 Na at 2.83–3.18 Å
Volume 176.5 Å³ per formula unit, formation energy −216 kcal/mol

---

Li4Co2MnO7
Space group C2/m (No. 12), 56 atoms in the conventional cell
Cell: a = 19.259 Å, b = 2.859 Å, c = 9.649 Å, β = 116.13 °
Li ×4 at 0.1294 0.5000 0.0810; neighbours 6 O at 1.93–2.43 Å
Li ×4 at 0.0683 0.0000 0.7876; neighbours 6 O at 1.95–2.20 Å
Li ×4 at 0.2929 0.5000 0.6302; neighbours 6 O at 1.90–2.37 Å
Li ×2 at 0.0000 0.5000 0.5000; neighbours 6 O at 2.08–2.20 Å
Li ×2 at 0.0000 0.0000 0.0000; neighbours 6 O at 2.11 Å
Mn ×4 at 0.2855 0.0000 0.1453; neighbours 6 O at 1.85–1.96 Å
Co ×4 at 0.4394 0.0000 0.7341; neighbours 6 O at 1.78–2.33 Å
Co ×4 at 0.1453 0.0000 0.5768; neighbours 6 O at 1.87–1.97 Å
O ×4 at 0.2551 0.5000 0.2355; neighbours 2 Mn at 1.90 Å, 1 Co at 1.97 Å, 3 Li at 2.21–2.37 Å
O ×4 at 0.4643 0.0000 0.1170; neighbours 1 Co at 1.78 Å, 5 Li at 1.95–2.12 Å
O ×4 at 0.1876 0.0000 0.9574; neighbours 3 Mn at 1.94–1.96 Å, 3 Li at 2.16–2.43 Å
O ×4 at 0.3905 0.5000 0.8072; neighbours 4 Li at 1.90–2.11 Å, 2 Co at 2.00 Å
O ×4 at 0.1189 0.5000 0.6845; neighbours 1 Mn at 1.85 Å, 2 Co at 1.96 Å, 3 Li at 2.20 Å
O ×4 at 0.3226 0.0000 0.5104; neighbours 3 Co at 1.89–2.33 Å, 3 Li at 2.03–2.07 Å
O ×4 at 0.0471 0.0000 0.4102; neighbours 3 Co at 1.87–2.09 Å, 3 Li at 2.08–2.20 Å
Volume 119.2 Å³ per formula unit, formation energy −588 kcal/mol